Relaxed crystal structures (calculated, ±1.2 kcal/mol per atom)

CaCd4Tc4O12
Space group P1 (No. 1), 21 atoms in the conventional cell
Cell: a = 5.394 Å, b = 5.601 Å, c = 8.838 Å, α = 80.90 °, β = 86.04 °, γ = 87.97 °
Ca ×1 at 0.0220 0.1566 0.3570; neighbours 7 O at 2.26–3.13 Å
Cd ×1 at 0.4800 0.4287 0.2095; neighbours 4 O at 2.17–2.29 Å
Cd ×1 at 0.8719 0.8745 0.1466; neighbours 4 O at 2.13–2.34 Å
Cd ×1 at 0.5135 0.5420 0.7725; neighbours 5 O at 2.18–2.53 Å
Cd ×1 at 0.9912 0.0276 0.7506; neighbours 4 O at 2.18–2.46 Å
Tc ×1 at 0.9840 0.4567 0.9861; neighbours 6 O at 1.97–2.07 Å
Tc ×1 at 0.5171 0.0469 0.5321; neighbours 6 O at 1.97–2.07 Å
Tc ×1 at 0.0303 0.5629 0.5430; neighbours 5 O at 1.95–2.19 Å
Tc ×1 at 0.4545 0.9742 0.9808; neighbours 5 O at 1.97–2.20 Å
O ×1 at 0.1710 0.1473 0.0841; neighbours 2 Tc at 2.02–2.07 Å, 1 Cd at 2.24 Å, 1 Ca at 2.50 Å
O ×1 at 0.2252 0.8559 0.5101; neighbours 2 Tc at 1.95–1.97 Å, 1 Ca at 2.29 Å
O ×1 at 0.7358 0.7619 0.5883; neighbours 2 Tc at 1.96 Å, 1 Cd at 2.19 Å, 1 Ca at 3.13 Å
O ×1 at 0.6832 0.2616 0.9546; neighbours 2 Tc at 2.04 Å, 1 Cd at 2.28 Å
O ×1 at 0.7831 0.7619 0.9126; neighbours 2 Tc at 2.03–2.20 Å, 3 Cd at 2.18–2.45 Å
O ×1 at 0.8033 0.2627 0.5694; neighbours 2 Tc at 2.07–2.09 Å, 1 Cd at 2.19 Å, 1 Ca at 2.29 Å
O ×1 at 0.3111 0.3560 0.4569; neighbours 2 Tc at 2.05–2.07 Å, 1 Ca at 2.26 Å, 1 Cd at 2.29 Å
O ×1 at 0.2746 0.6602 0.0311; neighbours 2 Tc at 2.01–2.07 Å, 1 Cd at 2.21 Å
O ×1 at 0.6233 0.0553 0.3105; neighbours 1 Tc at 2.00 Å, 2 Cd at 2.24–2.27 Å, 1 Ca at 2.32 Å
O ×1 at 0.8749 0.4915 0.2052; neighbours 1 Tc at 2.02 Å, 2 Cd at 2.13–2.17 Å, 1 Ca at 2.28 Å
O ×1 at 0.3968 0.9855 0.7620; neighbours 2 Tc at 1.97–2.07 Å, 2 Cd at 2.20–2.53 Å
O ×1 at 0.1282 0.4313 0.7785; neighbours 2 Tc at 1.97–2.19 Å, 2 Cd at 2.18–2.46 Å
Volume 263.0 Å³ per formula unit, formation energy -648 kcal/mol

---

Ca2CdP2
Space group Cmc2_1 (No. 36), 20 atoms in the conventional cell
Cell: a = 4.174 Å, b = 15.967 Å, c = 7.016 Å
Ca ×4 at 0.5000 0.7007 0.9262; neighbours 5 P at 2.88–3.06 Å, 3 Cd at 3.45 Å, 8 Ca at 3.58–4.38 Å
Ca ×4 at 0.5000 0.5351 0.2695; neighbours 5 P at 2.85–2.99 Å, 4 Cd at 3.19–3.32 Å, 6 Ca at 3.58–4.17 Å
Cd ×4 at 0.5000 0.9015 0.1085; neighbours 4 P at 2.56–2.73 Å, 7 Ca at 3.19–3.46 Å
P ×4 at 0.5000 0.9371 0.4791; neighbours 2 Cd at 2.66–2.73 Å, 6 Ca at 2.95–3.06 Å
P ×4 at 0.5000 0.6801 0.5054; neighbours 2 Cd at 2.56 Å, 4 Ca at 2.85–2.97 Å
Volume 116.9 Å³ per formula unit, formation energy -117 kcal/mol

---

CaCd2P2
Space group P-3m1 (No. 164), 5 atoms in the conventional cell
Cell: a = 4.261 Å, c = 6.989 Å
Ca ×1 at 0.0000 0.0000 0.0000; neighbours 6 P at 2.98 Å, 6 Cd at 3.54 Å, 6 Ca at 4.26 Å
Cd ×2 at 0.3333 0.6667 0.6365; neighbours 4 P at 2.61–2.77 Å, 3 Cd at 3.11 Å, 3 Ca at 3.54 Å
P ×2 at 0.6667 0.3333 0.7605; neighbours 4 Cd at 2.61–2.77 Å, 3 Ca at 2.98 Å
Volume 109.9 Å³ per formula unit, formation energy -77 kcal/mol

---

CaPdCd
Space group Pnma (No. 62), 12 atoms in the conventional cell
Cell: a = 7.225 Å, b = 4.286 Å, c = 8.525 Å
Ca ×4 at 0.0340 0.7500 0.3211; neighbours 5 Pd at 3.05–3.10 Å, 6 Cd at 3.33–3.50 Å, 6 Ca at 3.76–4.29 Å
Cd ×4 at 0.1420 0.7500 0.9379; neighbours 4 Pd at 2.77–2.81 Å, 2 Cd at 3.15 Å, 6 Ca at 3.33–3.50 Å
Pd ×4 at 0.2608 0.7500 0.6293; neighbours 4 Cd at 2.77–2.81 Å, 5 Ca at 3.05–3.10 Å
Volume 66.0 Å³ per formula unit, formation energy -41 kcal/mol

---

Ca2Pd2Cd
Space group Immm (No. 71), 10 atoms in the conventional cell
Cell: a = 4.432 Å, b = 5.886 Å, c = 8.587 Å
Ca ×4 at 0.5000 0.0000 0.2015; neighbours 6 Pd at 3.01–3.12 Å, 4 Cd at 3.39–3.41 Å, 5 Ca at 3.46–3.78 Å
Cd ×2 at 0.5000 0.5000 0.0000; neighbours 4 Pd at 2.73 Å, 8 Ca at 3.39–3.41 Å
Pd ×4 at 0.0000 0.2304 0.0000; neighbours 2 Pd at 2.71–3.17 Å, 2 Cd at 2.73 Å, 6 Ca at 3.01–3.12 Å
Volume 112.0 Å³ per formula unit, formation energy -72 kcal/mol

---

CaPd2Cd
Space group Fm-3m (No. 225), 16 atoms in the conventional cell
Cell: a = 6.661 Å
Ca ×4 at 0.0000 0.0000 0.5000; neighbours 8 Pd at 2.88 Å, 6 Cd at 3.33 Å
Cd ×4 at 0.0000 0.0000 0.0000; neighbours 8 Pd at 2.88 Å, 6 Ca at 3.33 Å
Pd ×8 at 0.7500 0.7500 0.2500; neighbours 4 Ca at 2.88 Å, 4 Cd at 2.88 Å, 6 Pd at 3.33 Å
Volume 73.9 Å³ per formula unit, formation energy -52 kcal/mol

---

Ca3Pt4Cd8
Space group Fm-3m (No. 225), 120 atoms in the conventional cell
Cell: a = 13.449 Å
Ca ×24 at 0.5000 0.0000 0.7875; neighbours 6 Pt at 2.86–3.87 Å, 8 Cd at 3.20 Å, 4 Ca at 4.04 Å
Cd ×32 at 0.8804 0.8804 0.1196; neighbours 4 Pt at 2.79–2.96 Å, 6 Cd at 3.02–3.22 Å, 3 Ca at 3.20 Å
Cd ×32 at 0.6652 0.6652 0.3348; neighbours 3 Pt at 2.75 Å, 6 Cd at 3.02–3.22 Å, 3 Ca at 3.21 Å
Pt ×24 at 0.7500 0.2500 0.0000; neighbours 8 Cd at 2.75–2.96 Å, 4 Ca at 3.40 Å
Pt ×4 at 0.5000 0.0000 0.5000; neighbours 8 Cd at 2.79 Å, 6 Ca at 3.87 Å
Pt ×4 at 0.0000 0.5000 0.0000; neighbours 6 Ca at 2.86 Å
Volume 304.1 Å³ per formula unit, formation energy -170 kcal/mol

---

CaPtCd
Space group Pnma (No. 62), 12 atoms in the conventional cell
Cell: a = 7.209 Å, b = 4.270 Å, c = 8.478 Å
Ca ×4 at 0.0344 0.7500 0.3225; neighbours 5 Pt at 3.04–3.08 Å, 6 Cd at 3.31–3.49 Å, 6 Ca at 3.72–4.27 Å
Cd ×4 at 0.1418 0.7500 0.9367; neighbours 4 Pt at 2.75–2.81 Å, 2 Cd at 3.15 Å, 6 Ca at 3.31–3.49 Å
Pt ×4 at 0.2594 0.7500 0.6277; neighbours 4 Cd at 2.75–2.81 Å, 5 Ca at 3.04–3.08 Å
Volume 65.2 Å³ per formula unit, formation energy -45 kcal/mol

Ca2Pt2Cd
Space group Immm (No. 71), 10 atoms in the conventional cell
Cell: a = 4.427 Å, b = 5.822 Å, c = 8.539 Å
Ca ×4 at 0.5000 0.5000 0.2990; neighbours 6 Pt at 3.01–3.10 Å, 4 Cd at 3.38 Å, 5 Ca at 3.43–3.75 Å
Cd ×2 at 0.5000 0.0000 0.5000; neighbours 4 Pt at 2.73 Å, 8 Ca at 3.38 Å
Pt ×4 at 0.0000 0.7268 0.5000; neighbours 2 Pt at 2.64–3.18 Å, 2 Cd at 2.73 Å, 6 Ca at 3.01–3.10 Å
Volume 110.0 Å³ per formula unit, formation energy −84 kcal/mol

---

Ca2RhCd
Space group Amm2 (No. 38), 8 atoms in the conventional cell
Cell: a = 3.663 Å, b = 7.115 Å, c = 7.109 Å
Ca ×4 at 0.5000 0.2494 0.3763; neighbours 4 Rh at 3.10–3.12 Å, 4 Cd at 3.10–3.12 Å, 6 Ca at 3.55–3.66 Å
Cd ×2 at 0.0000 0.0000 0.6289; neighbours 8 Ca at 3.10–3.12 Å, 3 Rh at 3.51–3.56 Å
Rh ×2 at 0.0000 0.5000 0.6225; neighbours 8 Ca at 3.10–3.12 Å, 3 Cd at 3.51–3.56 Å
Volume 92.6 Å³ per formula unit, formation energy −16 kcal/mol

---

CaCdSi
Space group F-43m (No. 216), 12 atoms in the conventional cell
Cell: a = 6.604 Å
Ca ×4 at 0.0000 0.0000 0.0000; neighbours 4 Cd at 2.86 Å, 6 Si at 3.30 Å
Cd ×4 at 0.2500 0.2500 0.2500; neighbours 4 Si at 2.86 Å, 4 Ca at 2.86 Å
Si ×4 at 0.5000 0.5000 0.5000; neighbours 4 Cd at 2.86 Å, 6 Ca at 3.30 Å
Volume 72.0 Å³ per formula unit, formation energy −7 kcal/mol

---

CaSmCd2
Space group Fm-3m (No. 225), 16 atoms in the conventional cell
Cell: a = 7.558 Å
Ca ×4 at 0.0000 0.5000 0.0000; neighbours 8 Cd at 3.27 Å, 6 Sm at 3.78 Å
Sm ×4 at 0.5000 0.5000 0.0000; neighbours 8 Cd at 3.27 Å, 6 Ca at 3.78 Å
Cd ×8 at 0.2500 0.7500 0.2500; neighbours 4 Sm at 3.27 Å, 4 Ca at 3.27 Å
Volume 107.9 Å³ per formula unit, formation energy −30 kcal/mol

---

Ca2CdSn
Space group Fm-3m (No. 225), 16 atoms in the conventional cell
Cell: a = 7.619 Å
Ca ×8 at 0.7500 0.7500 0.2500; neighbours 4 Sn at 3.30 Å, 4 Cd at 3.30 Å, 6 Ca at 3.81 Å
Cd ×4 at 0.0000 0.5000 0.5000; neighbours 8 Ca at 3.30 Å
Sn ×4 at 0.0000 0.0000 0.5000; neighbours 8 Ca at 3.30 Å
Volume 110.6 Å³ per formula unit, formation energy −51 kcal/mol

---

SrCaCd2
Space group Fm-3m (No. 225), 16 atoms in the conventional cell
Cell: a = 7.833 Å
Sr ×4 at 0.0000 0.5000 0.0000; neighbours 8 Cd at 3.39 Å, 6 Ca at 3.92 Å
Ca ×4 at 0.0000 0.5000 0.5000; neighbours 8 Cd at 3.39 Å, 6 Sr at 3.92 Å
Cd ×8 at 0.7500 0.2500 0.7500; neighbours 4 Ca at 3.39 Å, 4 Sr at 3.39 Å
Volume 120.2 Å³ per formula unit, formation energy −26 kcal/mol